# Mixtures of solids and their lowest-energy products at 0 K (calculated, from a machine-learned potential)

ThS2 + TcS2: no products of lower energy found
4 AsF5 + 5 Zr ⟶ 4 As + 5 ZrF4   -1073 ± 13 kcal/mol
RbF + AgF: no products of lower energy found

# Crystal structures of Th3S (±0.6 kcal/mol)

A) Pm-3m, 105.5 Å³ per formula unit, relative energy 50.2 kcal/mol
   Th: 4 S at 3.34 Å
   S: 12 Th at 3.34 Å

B) Cm, 113.8 Å³ per formula unit, relative energy 0.0 kcal/mol
   Th: 3 S at 3.03–3.08 Å
   Th: 2 S at 2.87 Å
   S: 7 Th at 2.87–3.08 Å